Relaxed crystal structures (computed, ±0.05 eV/atom)

### BaYb3
Space group Pm-3m (No. 221), 4 atoms in the conventional cell
Cell: a = 5.694 Å
Ba ×1 at 0.0000 0.0000 0.0000
Yb ×3 at 0.0000 0.5000 0.5000
Volume 184.6 Å³ per formula unit, formation energy 0.014 eV/atom

---

### BaYb3
Space group Fm-3m (No. 225), 16 atoms in the conventional cell
Cell: a = 8.900 Å
Ba ×4 at 0.0000 0.5000 0.0000
Yb ×8 at 0.2500 0.2500 0.7500
Yb ×4 at 0.0000 0.0000 0.0000
Volume 176.2 Å³ per formula unit, formation energy 0.013 eV/atom


Relaxed crystal structures (±1.2 kcal/mol per atom)

BaYb3
Space group P6_3/mmc (No. 194), 8 atoms in the conventional cell
Cell: a = 8.045 Å, c = 6.512 Å
Ba ×2; neighbours 12 Yb at 4.02 Å
Yb ×6; neighbours 8 Yb at 3.94–4.11 Å, 4 Ba at 4.02 Å
Volume 182.5 Å³ per formula unit, formation energy 1 kcal/mol

BaZn
Space group Pm-3m (No. 221), 2 atoms in the conventional cell
Cell: a = 4.054 Å
Ba ×1; neighbours 8 Zn at 3.51 Å, 6 Ba at 4.05 Å
Zn ×1; neighbours 8 Ba at 3.51 Å
Volume 66.6 Å³ per formula unit, formation energy -8 kcal/mol

BeInBi
Space group R3m (No. 160), 9 atoms in the conventional cell
Cell: a = 4.133 Å, c = 14.217 Å
Be ×3; neighbours 3 Bi at 2.56 Å, 3 In at 2.82 Å
In ×3; neighbours 3 Be at 2.82 Å, 6 Bi at 3.32–3.40 Å
Bi ×3; neighbours 3 Be at 2.56 Å, 6 In at 3.32–3.40 Å
Volume 70.1 Å³ per formula unit, formation energy 21 kcal/mol

BeLa3BiS7
Space group P6_3 (No. 173), 24 atoms in the conventional cell
Cell: a = 10.139 Å, c = 6.333 Å
La ×6; neighbours 8 S at 2.78–3.73 Å
Be ×2; neighbours 4 S at 2.13–2.18 Å
Bi ×2; neighbours 6 S at 2.64–2.94 Å
S ×6; neighbours 2 Bi at 2.64–2.94 Å, 4 La at 3.08–3.73 Å
S ×6; neighbours 1 Be at 2.13 Å, 3 La at 2.78–3.00 Å
S ×2; neighbours 1 Be at 2.18 Å, 3 La at 2.87 Å
Volume 281.9 Å³ per formula unit, formation energy -474 kcal/mol

Be3Bi2Si3O12
Space group P2_1/c (No. 14), 80 atoms in the conventional cell
Cell: a = 8.149 Å, b = 8.127 Å, c = 16.387 Å, β = 119.39 °
Be ×4; neighbours 4 O at 1.54–1.72 Å
Be ×4; neighbours 4 O at 1.53–1.71 Å
Be ×4; neighbours 4 O at 1.55–1.69 Å
Si ×4; neighbours 4 O at 1.57–1.67 Å
Si ×4; neighbours 4 O at 1.57–1.67 Å
Si ×4; neighbours 4 O at 1.58–1.68 Å
Bi ×4; neighbours 6 O at 2.24–2.59 Å
Bi ×4; neighbours 6 O at 2.22–2.52 Å
O ×4; neighbours 1 Be at 1.61 Å, 1 Si at 1.63 Å, 1 Bi at 2.38 Å
O ×4; neighbours 1 Si at 1.64 Å, 1 Be at 1.70 Å, 1 Bi at 2.28 Å
O ×4; neighbours 1 Si at 1.65 Å, 1 Be at 1.67 Å, 1 Bi at 2.24 Å
O ×4; neighbours 1 Si at 1.65 Å, 1 Be at 1.68 Å, 1 Bi at 2.22 Å
O ×4; neighbours 1 Be at 1.62 Å, 1 Si at 1.63 Å, 1 Bi at 2.34 Å
O ×4; neighbours 1 Si at 1.68 Å, 1 Be at 1.71 Å, 2 Bi at 2.45–2.52 Å
O ×4; neighbours 1 Be at 1.63 Å, 1 Si at 1.65 Å, 1 Bi at 2.32 Å
O ×4; neighbours 1 Be at 1.53 Å, 1 Si at 1.57 Å
O ×4; neighbours 1 Be at 1.54 Å, 1 Si at 1.57 Å
O ×4; neighbours 1 Be at 1.55 Å, 1 Si at 1.58 Å
O ×4; neighbours 1 Si at 1.67 Å, 1 Be at 1.72 Å, 2 Bi at 2.40–2.59 Å
O ×4; neighbours 1 Si at 1.67 Å, 1 Be at 1.69 Å, 2 Bi at 2.45–2.52 Å
Volume 236.4 Å³ per formula unit, formation energy -1183 kcal/mol

BeBr2
Space group Ibam (No. 72), 12 atoms in the conventional cell
Cell: a = 5.529 Å, b = 10.268 Å, c = 5.514 Å
Be ×4; neighbours 4 Br at 2.18 Å
Br ×8; neighbours 2 Be at 2.18 Å
Volume 78.3 Å³ per formula unit, formation energy -85 kcal/mol

BeH12C4S2Br2
Space group Pbcn (No. 60), 84 atoms in the conventional cell
Cell: a = 10.055 Å, b = 9.744 Å, c = 10.476 Å
Be ×4; neighbours 2 Br at 2.12 Å, 2 S at 2.14 Å
H ×8; neighbours 1 C at 1.09 Å
H ×8; neighbours 1 C at 1.09 Å
H ×8; neighbours 1 C at 1.09 Å
H ×8; neighbours 1 C at 1.09 Å
H ×8; neighbours 1 C at 1.09 Å
H ×8; neighbours 1 C at 1.09 Å
C ×8; neighbours 3 H at 1.09 Å, 1 S at 1.80 Å
C ×8; neighbours 3 H at 1.09 Å, 1 S at 1.80 Å
S ×8; neighbours 2 C at 1.80 Å, 1 Be at 2.14 Å
Br ×8; neighbours 1 Be at 2.12 Å
Volume 256.6 Å³ per formula unit, formation energy -172 kcal/mol

BeCuBr
Space group F-43m (No. 216), 12 atoms in the conventional cell
Cell: a = 6.073 Å
Be ×4
Cu ×4; neighbours 4 Br at 2.63 Å
Br ×4; neighbours 4 Cu at 2.63 Å
Volume 56.0 Å³ per formula unit, formation energy 52 kcal/mol